Crystal structures (calculated, ±0.03 eV/atom)

Li2TiV3O8
Space group P2/c (No. 13), 28 atoms in the conventional cell
Cell: a = 5.869 Å, b = 5.885 Å, c = 10.037 Å, β = 125.04 °
Li ×4; neighbours 4 O at 1.94–1.98 Å
Ti ×2; neighbours 6 O at 1.94–1.99 Å
V ×2; neighbours 6 O at 1.88–1.99 Å
V ×2; neighbours 6 O at 1.99–2.02 Å
V ×2; neighbours 6 O at 1.98–2.04 Å
O ×4; neighbours 3 V at 1.88–2.04 Å, 1 Li at 1.98 Å
O ×4; neighbours 1 Li at 1.97 Å, 2 V at 1.98 Å, 1 Ti at 1.99 Å
O ×4; neighbours 1 Ti at 1.94 Å, 1 Li at 1.96 Å, 2 V at 1.99–2.02 Å
O ×4; neighbours 1 Li at 1.94 Å, 1 Ti at 1.96 Å, 2 V at 1.98 Å
Volume 141.9 Å³ per formula unit, formation energy −2.692 eV/atom

Li2TiV3O8
Space group P1 (No. 1), 28 atoms in the conventional cell
Cell: a = 5.853 Å, b = 5.863 Å, c = 10.110 Å, α = 89.48 °, β = 73.52 °, γ = 60.81 °
Li ×1; neighbours 6 O at 2.10–2.26 Å
Li ×1; neighbours 6 O at 2.08–2.30 Å
Li ×1; neighbours 6 O at 2.08–2.21 Å
Li ×1; neighbours 6 O at 2.10–2.27 Å
Ti ×1; neighbours 6 O at 1.85–2.09 Å, 3 V at 2.85–2.89 Å
Ti ×1; neighbours 6 O at 1.93–1.97 Å, 1 V at 2.89 Å
V ×1; neighbours 6 O at 1.85–2.00 Å, 1 Ti at 2.89 Å
V ×1; neighbours 6 O at 2.00–2.04 Å, 2 Ti at 2.89 Å
V ×1; neighbours 6 O at 1.99–2.06 Å
V ×1; neighbours 6 O at 1.79–2.00 Å, 1 V at 2.85 Å
V ×1; neighbours 6 O at 1.99–2.07 Å, 1 V at 2.85 Å, 1 Ti at 2.85 Å
V ×1; neighbours 6 O at 1.99–2.04 Å
O ×1; neighbours 3 V at 1.97–2.00 Å, 2 Li at 2.14–2.23 Å
O ×1; neighbours 3 V at 1.96–2.00 Å, 2 Li at 2.12–2.14 Å
O ×1; neighbours 3 V at 1.96–2.00 Å, 2 Li at 2.12–2.16 Å
O ×1; neighbours 3 V at 1.97–2.01 Å, 2 Li at 2.08–2.16 Å
O ×1; neighbours 1 Ti at 1.96 Å, 2 V at 1.99–2.04 Å, 2 Li at 2.11 Å
O ×1; neighbours 1 Ti at 1.95 Å, 2 V at 2.00–2.04 Å, 2 Li at 2.08–2.10 Å
O ×1; neighbours 1 Ti at 1.93 Å, 2 V at 2.02 Å, 2 Li at 2.10–2.17 Å
O ×1; neighbours 1 Ti at 1.94 Å, 2 V at 1.99–2.03 Å, 2 Li at 2.14–2.20 Å
O ×1; neighbours 2 V at 1.85–2.06 Å, 1 Ti at 2.03 Å, 1 Li at 2.15 Å
O ×1; neighbours 2 V at 1.94–2.01 Å, 1 Ti at 1.94 Å, 1 Li at 2.27 Å
O ×1; neighbours 2 V at 1.93–2.02 Å, 1 Ti at 1.97 Å, 1 Li at 2.10 Å
O ×1; neighbours 2 V at 1.79–2.07 Å, 1 Ti at 2.09 Å, 1 Li at 2.26 Å
O ×1; neighbours 1 Ti at 1.94 Å, 2 V at 1.99–2.01 Å, 1 Li at 2.10 Å
O ×1; neighbours 1 Ti at 1.85 Å, 2 V at 2.00–2.06 Å, 1 Li at 2.30 Å
O ×1; neighbours 1 Ti at 1.89 Å, 2 V at 2.00–2.03 Å, 1 Li at 2.21 Å
O ×1; neighbours 2 V at 1.90–2.06 Å, 1 Ti at 1.97 Å, 1 Li at 2.15 Å
Volume 143.5 Å³ per formula unit, formation energy −2.614 eV/atom

Li4Ti3V5O16
Space group P1 (No. 1), 28 atoms in the conventional cell
Cell: a = 5.810 Å, b = 5.829 Å, c = 9.483 Å, α = 90.52 °, β = 90.56 °, γ = 119.83 °
Li ×1; neighbours 4 O at 1.94–1.97 Å
Li ×1; neighbours 4 O at 1.74–1.96 Å
Li ×1; neighbours 4 O at 1.75–1.94 Å
Li ×1; neighbours 4 O at 1.93–1.97 Å
Ti ×1; neighbours 6 O at 1.88–2.08 Å, 1 V at 2.84 Å, 1 Ti at 2.89 Å
Ti ×1; neighbours 6 O at 1.88–2.07 Å, 1 V at 2.87 Å, 1 Ti at 2.89 Å
Ti ×1; neighbours 6 O at 1.91–2.04 Å, 2 V at 2.87 Å
V ×1; neighbours 6 O at 1.99–2.09 Å
V ×1; neighbours 6 O at 1.96–2.03 Å, 2 Ti at 2.84–2.87 Å
V ×1; neighbours 6 O at 1.99–2.10 Å
V ×1; neighbours 6 O at 1.84–2.06 Å, 1 V at 2.79 Å, 1 Ti at 2.88 Å
V ×1; neighbours 6 O at 1.98–2.04 Å, 1 V at 2.79 Å, 1 Ti at 2.87 Å
O ×1; neighbours 1 Li at 1.94 Å, 2 V at 1.98–1.99 Å, 1 Ti at 2.01 Å
O ×1; neighbours 2 Ti at 1.88–2.08 Å, 1 Li at 1.97 Å, 1 V at 2.07 Å
O ×1; neighbours 2 Ti at 1.94 Å, 1 Li at 1.97 Å, 1 V at 2.03 Å
O ×1; neighbours 1 Li at 1.75 Å, 2 Ti at 1.92 Å, 1 V at 2.00 Å
O ×1; neighbours 1 Li at 1.74 Å, 1 Ti at 1.91 Å, 2 V at 1.95–2.00 Å
O ×1; neighbours 2 V at 1.92–2.07 Å, 1 Li at 1.93 Å, 1 Ti at 2.04 Å
O ×1; neighbours 1 Ti at 1.89 Å, 1 Li at 1.93 Å, 2 V at 2.02–2.09 Å
O ×1; neighbours 1 Li at 1.95 Å, 1 Ti at 1.95 Å, 2 V at 2.00–2.03 Å
O ×1; neighbours 2 Ti at 1.88–2.07 Å, 1 Li at 1.96 Å, 1 V at 2.10 Å
O ×1; neighbours 1 Li at 1.94 Å, 3 V at 1.98–2.02 Å
O ×1; neighbours 1 Li at 1.94 Å, 1 Ti at 1.94 Å, 2 V at 2.01 Å
O ×1; neighbours 1 Ti at 1.91 Å, 1 Li at 1.95 Å, 2 V at 2.03–2.06 Å
O ×1; neighbours 1 Li at 1.93 Å, 1 Ti at 1.95 Å, 2 V at 1.95–2.01 Å
O ×1; neighbours 1 Li at 1.94 Å, 2 V at 1.96–1.99 Å, 1 Ti at 2.06 Å
O ×1; neighbours 3 V at 1.84–2.09 Å, 1 Li at 1.96 Å
O ×1; neighbours 1 Li at 1.92 Å, 2 V at 1.99 Å, 1 Ti at 2.00 Å
Volume 278.6 Å³ per formula unit, formation energy −2.760 eV/atom

---

Crystal structures (±3 kJ/mol per atom)

Li4TiV3O8
Space group R-3m (No. 166), 48 atoms in the conventional cell
Cell: a = 5.801 Å, c = 14.533 Å
Li ×9; neighbours 6 O at 2.10–2.12 Å
Li ×3; neighbours 6 O at 2.14 Å
Ti ×3; neighbours 6 O at 1.99 Å
V ×9; neighbours 6 O at 2.02–2.04 Å
O ×18; neighbours 1 Ti at 1.99 Å, 2 V at 2.04 Å, 3 Li at 2.10–2.14 Å
O ×6; neighbours 3 V at 2.02 Å, 3 Li at 2.12 Å
Volume 141.2 Å³ per formula unit, formation energy -4039 kJ/mol
Same arrangement of atoms: Li4Co3WO8, Li4Co3FeO8, Li4Cr3FeO8, Li4FeV3O8

---

LiTiVO4
Space group P1 (No. 1), 21 atoms in the conventional cell
Cell: a = 5.117 Å, b = 5.909 Å, c = 7.750 Å, α = 100.89 °, β = 108.55 °, γ = 91.65 °
Li ×1; neighbours 6 O at 2.03–2.21 Å
Li ×1; neighbours 6 O at 2.11–2.20 Å
Li ×1; neighbours 6 O at 2.02–2.26 Å
Ti ×1; neighbours 6 O at 1.87–2.04 Å, 2 V at 2.86–2.88 Å
Ti ×1; neighbours 6 O at 1.88–2.08 Å, 1 V at 2.90 Å
Ti ×1; neighbours 6 O at 1.91–2.02 Å
V ×1; neighbours 6 O at 1.95–2.09 Å, 1 Ti at 2.86 Å
V ×1; neighbours 6 O at 1.96–2.04 Å, 2 Ti at 2.88 Å
V ×1; neighbours 6 O at 1.96–2.07 Å
O ×1; neighbours 1 Ti at 1.90 Å, 2 V at 1.98–2.01 Å, 1 Li at 2.11 Å
O ×1; neighbours 2 Ti at 1.94–2.03 Å, 1 V at 2.09 Å, 2 Li at 2.12–2.14 Å
O ×1; neighbours 1 Ti at 1.88 Å, 2 V at 1.97–2.04 Å, 1 Li at 2.02 Å
O ×1; neighbours 2 Ti at 1.98–2.02 Å, 1 V at 2.03 Å, 2 Li at 2.20–2.26 Å
O ×1; neighbours 1 Ti at 1.91 Å, 2 V at 1.95–2.02 Å, 1 Li at 2.21 Å
O ×1; neighbours 2 Ti at 1.95–2.04 Å, 1 V at 2.07 Å, 2 Li at 2.18–2.21 Å
O ×1; neighbours 2 Ti at 1.94–2.08 Å, 1 V at 2.04 Å, 2 Li at 2.15 Å
O ×1; neighbours 1 Ti at 1.96 Å, 2 V at 1.96 Å, 1 Li at 2.03 Å
O ×1; neighbours 2 Ti at 1.92–1.97 Å, 1 V at 2.05 Å, 1 Li at 2.11 Å
O ×1; neighbours 1 Ti at 1.98 Å, 2 V at 1.99–2.04 Å, 2 Li at 2.09–2.18 Å
O ×1; neighbours 2 Ti at 1.97–2.00 Å, 1 V at 2.05 Å, 2 Li at 2.21–2.25 Å
O ×1; neighbours 1 Ti at 1.87 Å, 2 V at 1.96–2.07 Å, 1 Li at 2.14 Å
Volume 72.4 Å³ per formula unit, formation energy -1885 kJ/mol

---

Li3TiV3O8
Space group Cm (No. 8), 30 atoms in the conventional cell
Cell: a = 12.078 Å, b = 4.004 Å, c = 6.494 Å, β = 107.65 °
Li ×2; neighbours 5 O at 1.95–2.10 Å
Li ×2; neighbours 5 O at 1.99–2.03 Å
Li ×2; neighbours 5 O at 2.00–2.07 Å
Ti ×2; neighbours 6 O at 1.71–2.38 Å
V ×2; neighbours 6 O at 1.96–2.08 Å
V ×2; neighbours 6 O at 1.85–2.18 Å
V ×2; neighbours 6 O at 1.89–2.08 Å
O ×2; neighbours 1 Ti at 1.71 Å, 1 V at 1.99 Å, 1 Li at 2.03 Å
O ×2; neighbours 1 Ti at 1.88 Å, 2 Li at 2.00 Å, 2 V at 2.02–2.08 Å
O ×2; neighbours 2 Li at 1.95–2.07 Å, 3 V at 2.01 Å
O ×2; neighbours 2 Li at 2.01–2.07 Å, 3 V at 2.01–2.05 Å, 1 Ti at 2.38 Å
O ×2; neighbours 1 Li at 2.04 Å, 2 Ti at 2.04 Å, 2 V at 2.08–2.18 Å
O ×2; neighbours 3 Li at 1.99–2.10 Å, 2 V at 2.01 Å, 1 Ti at 2.06 Å
O ×2; neighbours 3 V at 1.96–2.03 Å, 2 Li at 2.00 Å
O ×2; neighbours 2 V at 1.85–1.89 Å, 2 Li at 2.02 Å
Volume 149.6 Å³ per formula unit, formation energy -3777 kJ/mol

---

Li3Ti2V2O8
Space group C2/m (No. 12), 30 atoms in the conventional cell
Cell: a = 10.125 Å, b = 5.850 Å, c = 5.851 Å, β = 125.02 °
Li ×4; neighbours 6 O at 2.13–2.17 Å
Li ×2; neighbours 6 O at 2.10–2.12 Å
Ti ×4; neighbours 6 O at 1.98–2.01 Å
V ×2; neighbours 6 O at 2.03–2.05 Å
V ×2; neighbours 6 O at 1.98–2.01 Å
O ×8; neighbours 1 Ti at 1.98 Å, 2 V at 1.98–2.03 Å, 2 Li at 2.12–2.17 Å
O ×4; neighbours 2 Ti at 1.99 Å, 1 V at 2.01 Å, 2 Li at 2.15 Å
O ×4; neighbours 2 Ti at 2.01 Å, 1 V at 2.05 Å, 3 Li at 2.10–2.13 Å
Volume 141.9 Å³ per formula unit, formation energy -3958 kJ/mol

---

Li2TiVO4
Space group P2/m (No. 10), 8 atoms in the conventional cell
Cell: a = 5.042 Å, b = 2.900 Å, c = 5.138 Å, β = 108.90 °
Li ×1; neighbours 6 O at 2.09 Å
Li ×1; neighbours 6 O at 2.13–2.16 Å
Ti ×1; neighbours 6 O at 1.99–2.02 Å
V ×1; neighbours 6 O at 2.05 Å
O ×2; neighbours 1 Ti at 1.99 Å, 2 V at 2.05 Å, 3 Li at 2.10–2.16 Å
O ×2; neighbours 2 Ti at 2.02 Å, 1 V at 2.05 Å, 3 Li at 2.09–2.13 Å
Volume 71.1 Å³ per formula unit, formation energy -2087 kJ/mol

---

LiTi4VO8
Space group P-1 (No. 2), 14 atoms in the conventional cell
Cell: a = 5.782 Å, b = 5.828 Å, c = 5.832 Å, α = 91.04 °, β = 119.55 °, γ = 119.06 °
Li ×1; neighbours 6 O at 2.07–2.14 Å
Ti ×1; neighbours 6 O at 2.05–2.08 Å
Ti ×1; neighbours 6 O at 1.94–2.03 Å
Ti ×1; neighbours 6 O at 1.96–2.08 Å
Ti ×1; neighbours 6 O at 2.04–2.08 Å, 2 V at 2.89 Å
V ×1; neighbours 6 O at 2.00–2.02 Å, 2 Ti at 2.89 Å
O ×2; neighbours 1 V at 2.02 Å, 3 Ti at 2.03–2.05 Å
O ×2; neighbours 2 Ti at 1.94–1.96 Å, 1 V at 2.00 Å, 1 Li at 2.14 Å
O ×2; neighbours 4 Ti at 2.02–2.08 Å, 1 Li at 2.07 Å
O ×2; neighbours 1 V at 2.02 Å, 3 Ti at 2.07 Å, 1 Li at 2.08 Å
Volume 140.6 Å³ per formula unit, formation energy -3915 kJ/mol

---

Li4Ti5VO12
Space group P1 (No. 1), 66 atoms in the conventional cell
Cell: a = 8.789 Å, b = 8.861 Å, c = 10.309 Å, α = 85.97 °, β = 82.38 °, γ = 60.48 °
Li: neighbours 4 to 5 O at 1.83–2.38 Å
Ti: neighbours 6 O at 1.90–2.12 Å, 0 to 2 Ti at 2.75–2.88 Å
V: neighbours 6 O at 2.06–2.12 Å
O: neighbours 2 to 3 Ti at 1.90–2.12 Å, 1 to 2 Li at 1.83–2.38 Å, 0 to 1 V at 2.06–2.12 Å
Volume 230.8 Å³ per formula unit, formation energy -6106 kJ/mol

---

Li2TiVO4
Space group C2 (No. 5), 64 atoms in the conventional cell
Cell: a = 8.276 Å, b = 8.297 Å, c = 8.274 Å, β = 90.13 °
Li ×4; neighbours 6 O at 2.09 Å
Li ×4; neighbours 6 O at 2.09 Å
Li ×4; neighbours 6 O at 2.08–2.17 Å
Li ×4; neighbours 6 O at 2.08–2.17 Å
Ti ×4; neighbours 6 O at 1.98–2.06 Å, 1 Ti at 2.83 Å
Ti ×4; neighbours 6 O at 1.98–2.02 Å
V ×4; neighbours 6 O at 2.05 Å
V ×4; neighbours 6 O at 2.04–2.06 Å
O ×4; neighbours 1 Ti at 1.98 Å, 2 V at 2.05 Å, 3 Li at 2.09–2.16 Å
O ×4; neighbours 1 Ti at 1.98 Å, 2 V at 2.05 Å, 3 Li at 2.09–2.17 Å
O ×4; neighbours 1 Ti at 1.99 Å, 2 V at 2.05 Å, 3 Li at 2.10–2.17 Å
O ×4; neighbours 1 Ti at 1.98 Å, 2 V at 2.04 Å, 3 Li at 2.09–2.17 Å
O ×4; neighbours 2 Ti at 2.01 Å, 1 V at 2.06 Å, 3 Li at 2.08–2.10 Å
O ×4; neighbours 2 Ti at 2.02 Å, 1 V at 2.06 Å, 3 Li at 2.09–2.15 Å
O ×4; neighbours 2 Ti at 1.98–2.06 Å, 1 V at 2.06 Å, 3 Li at 2.10–2.13 Å
O ×4; neighbours 2 Ti at 1.98–2.06 Å, 1 V at 2.06 Å, 3 Li at 2.09–2.13 Å
Volume 71.0 Å³ per formula unit, formation energy -2087 kJ/mol